# Relaxed crystal structures (computed, from a machine-learned potential, ±0.03 eV per atom)

MgMn4O8
Space group R-3m (No. 166), 39 atoms in the conventional cell
Cell: a = 5.819 Å, c = 14.646 Å
Mg ×3 at 0.3333 0.6667 0.1667; neighbours 6 O at 2.08 Å
Mn ×9 at 0.1667 0.8333 0.3333; neighbours 6 O at 1.91–1.94 Å
Mn ×3 at 0.6667 0.3333 0.3333; neighbours 6 O at 2.10 Å
O ×18 at 0.1821 0.8179 0.0699; neighbours 3 Mn at 1.91–2.10 Å, 1 Mg at 2.08 Å
O ×6 at 0.6667 0.3333 0.0665; neighbours 3 Mn at 1.94 Å
Volume 143.1 Å³ per formula unit, formation energy -26.75 eV per formula unit
Same arrangement of atoms: ZnNi4O8, ZnMn4O8, MgCr4O8, MgTi4O8

MnSeO3
Space group Pnma (No. 62), 20 atoms in the conventional cell
Cell: a = 6.069 Å, b = 7.810 Å, c = 5.118 Å
Mn ×4 at 0.0000 0.5000 0.5000; neighbours 6 O at 2.17–2.26 Å
Se ×4 at 0.5243 0.7500 0.4821; neighbours 3 O at 1.71 Å
O ×4 at 0.5773 0.7500 0.8094; neighbours 1 Se at 1.71 Å, 2 Mn at 2.23 Å
O ×8 at 0.6786 0.9176 0.3660; neighbours 1 Se at 1.72 Å, 2 Mn at 2.17–2.26 Å
Volume 60.7 Å³ per formula unit, formation energy -7.49 eV per formula unit

---

# Relaxed crystal structure (±5 kJ/mol per atom)

### CsNa2
Space group P6_3/mmc (No. 194), 12 atoms in the conventional cell
Cell: a = 7.720 Å, c = 12.817 Å
Cs ×4 at 0.6667 0.3333 0.9385; neighbours 12 Na at 4.53–4.58 Å, 4 Cs at 4.73–4.83 Å
Na ×2 at 0.0000 0.0000 0.0000; neighbours 6 Na at 3.90 Å, 6 Cs at 4.53 Å
Na ×6 at 0.1661 0.3322 0.7500; neighbours 6 Na at 3.85–3.90 Å, 6 Cs at 4.55–4.58 Å
Volume 165.4 Å³ per formula unit, formation energy -1 kJ/mol
Same arrangement of atoms: TmTc2, TmMn2, YRe2, NdMn2